## Crystal structures (calculated, ±1.2 kcal/mol per atom)

### Sc7NCl12
Space group R3 (No. 146), 60 atoms in the conventional cell
Cell: a = 12.812 Å, c = 8.679 Å
Sc ×9 at 0.1177 0.9554 0.8605; neighbours 1 N at 2.20 Å, 5 Cl at 2.50–2.74 Å
Sc ×9 at 0.8870 0.0423 0.1486; neighbours 1 N at 2.23 Å, 5 Cl at 2.54–2.78 Å
Sc ×3 at 0.0000 0.0000 0.4743; neighbours 6 Cl at 2.49–2.59 Å
N ×3 at 0.0000 0.0000 0.9947; neighbours 6 Sc at 2.20–2.23 Å
Cl ×9 at 0.9513 0.8263 0.6661; neighbours 3 Sc at 2.55–2.59 Å
Cl ×9 at 0.0525 0.1886 0.3327; neighbours 3 Sc at 2.49–2.57 Å
Cl ×9 at 0.6448 0.7496 0.6716; neighbours 3 Sc at 2.52–2.74 Å
Cl ×9 at 0.3558 0.2547 0.3310; neighbours 3 Sc at 2.50–2.78 Å
Volume 411.3 Å³ per formula unit, formation energy -1017 kcal/mol
Same arrangement of atoms: Sc7CI12, Sc7BCl12, Sc7CBr12

---

### LiDyIn2
Space group Fm-3m (No. 225), 16 atoms in the conventional cell
Cell: a = 7.148 Å
Li ×4 at 0.5000 0.0000 0.5000; neighbours 8 In at 3.10 Å, 6 Dy at 3.57 Å
Dy ×4 at 0.5000 0.5000 0.5000; neighbours 8 In at 3.10 Å, 6 Li at 3.57 Å
In ×8 at 0.7500 0.7500 0.2500; neighbours 4 Li at 3.10 Å, 4 Dy at 3.10 Å
Volume 91.3 Å³ per formula unit, formation energy -40 kcal/mol
Same arrangement of atoms: LiCeHg2, YScZn2, PrEuHg2, RbKAu2

---

### MgCo2Fe4O8
Space group Imm2 (No. 44), 30 atoms in the conventional cell
Cell: a = 5.810 Å, b = 6.496 Å, c = 8.306 Å
Mg ×2 at 0.0000 0.0000 0.0617; neighbours 4 O at 1.93–2.01 Å
Fe ×2 at 0.5000 0.0000 0.4136; neighbours 6 O at 2.01–2.24 Å
Fe ×2 at 0.0000 0.0000 0.3772; neighbours 6 O at 1.95–2.16 Å
Fe ×4 at 0.2784 0.0000 0.8031; neighbours 5 O at 1.92–2.13 Å, 1 Fe at 2.57 Å
Co ×4 at 0.5000 0.7728 0.1274; neighbours 6 O at 2.01–2.30 Å
O ×4 at 0.5000 0.8006 0.8867; neighbours 3 Fe at 1.95 Å, 1 Co at 2.01 Å
O ×4 at 0.2694 0.0000 0.1978; neighbours 1 Mg at 1.93 Å, 2 Co at 2.08 Å, 2 Fe at 2.16–2.24 Å
O ×4 at 0.7596 0.0000 0.5735; neighbours 3 Fe at 1.92–2.15 Å, 2 Co at 2.30 Å
O ×4 at 0.0000 0.8055 0.8734; neighbours 1 Mg at 2.01 Å, 3 Fe at 2.01–2.13 Å, 1 Co at 2.11 Å
Volume 156.7 Å³ per formula unit, formation energy -531 kcal/mol

---

### Nb3Fe8Al
Space group P3m1 (No. 156), 12 atoms in the conventional cell
Cell: a = 4.807 Å, c = 7.817 Å
Nb ×1 at 0.0000 0.0000 0.5579; neighbours 12 Fe at 2.77–2.83 Å, 3 Al at 2.92 Å, 1 Nb at 2.96 Å
Nb ×1 at 0.0000 0.0000 0.9372; neighbours 12 Fe at 2.81 Å, 4 Nb at 2.96 Å
Nb ×1 at 0.3333 0.6667 0.0702; neighbours 12 Fe at 2.79–2.86 Å, 1 Al at 2.90 Å, 3 Nb at 2.96 Å
Al ×1 at 0.3333 0.6667 0.4412; neighbours 12 Fe at 2.76–2.83 Å, 4 Nb at 2.90–2.92 Å
Fe ×1 at 0.6667 0.3333 0.5002; neighbours 6 Fe at 2.40 Å, 3 Nb at 2.81 Å, 3 Al at 2.81 Å
Fe ×1 at 0.6667 0.3333 0.9961; neighbours 6 Fe at 2.39–2.43 Å, 6 Nb at 2.81–2.84 Å
Fe ×3 at 0.3299 0.1649 0.2502; neighbours 6 Fe at 2.38–2.43 Å, 4 Nb at 2.77–2.81 Å, 2 Al at 2.83 Å
Fe ×3 at 0.0057 0.5029 0.7489; neighbours 6 Fe at 2.36–2.45 Å, 1 Al at 2.76 Å, 5 Nb at 2.82–2.86 Å
Volume 156.5 Å³ per formula unit, formation energy -39 kcal/mol
Same arrangement of atoms: PrEr3Mn8, Ta3Mn8Si, Ta3Cr8Si, Hf3TaFe8


## Lowest-energy products of mixtures of solids, 0 K

ScCl3 + 3 RbCl → Rb3ScCl6   -8 ± 7 kJ/mol
WO2 + As2O5 → 2 AsO2 + WO3   -137 ± 16 kJ/mol


ScCl3 + Ag: no products of lower energy found

HgCl2 + PCl5: no products of lower energy found

TcS2 + 2 Mg → Tc + 2 MgS
Formation energies (eV): TcS2 -2.07; Mg 0.00; Tc 0.00; MgS -3.49.
ΔE = 1×(0.00) + 2×(-3.49) − 1×(-2.07) − 2×(0.00) = -4.91 ± 0.17 eV

Sc2O3 + Ru: no products of lower energy found

4 MnO2 + 3 Bi2O3 → Bi4O7 + 2 Mn2BiO5
Formation energies (eV): MnO2 -5.4958; Bi2O3 -5.9237; Bi4O7 -12.1338; Mn2BiO5 -14.0881.
ΔE = 1×(-12.1338) + 2×(-14.0881) − 4×(-5.4958) − 3×(-5.9237) ≈ -0.56 ± 0.4 eV

TbBr3 + RhBr3: no products of lower energy found

FeCl2 + W: no products of lower energy found

TmCl3 + In: no products of lower energy found


ScCl3 + SrCl2: no products of lower energy found

2 Gd2Se3 + 3 Zr = 4 GdSe + Zr2Se + ZrSe
Formation energies (kJ/mol): Gd2Se3 -1044.3; Zr 0.0; GdSe -396.8; Zr2Se -318.5; ZrSe -308.2.
ΔE = 4×(-396.8) + 1×(-318.5) + 1×(-308.2) − 2×(-1044.3) − 3×(0.0) ≈ -125 ± 50 kJ/mol

CaCl2 + Mo: no products of lower energy found

Nd2Se3 + Sc = 2 NdSe + ScSe
Formation energies (kJ/mol): Nd2Se3 -1064; Sc 0; NdSe -417; ScSe -346.
ΔE = 2×(-417) + 1×(-346) − 1×(-1064) − 1×(0) = -116 ± 20 kJ/mol

KI + ErI3: no products of lower energy found

Zn3N2 + PmN: no products of lower energy found